## Crystal structures (computed, ±3 kJ/mol per atom)

Li4SrCaSi2O8
Space group Pbcm (No. 57), 64 atoms in the conventional cell
Cell: a = 4.957 Å, b = 9.877 Å, c = 13.984 Å
Sr ×4 at 0.5553 0.2683 0.7500; neighbours 10 O at 2.49–2.99 Å
Li ×8 at 0.0164 0.2237 0.3719; neighbours 4 O at 1.92–2.02 Å
Li ×8 at 0.4583 0.9969 0.1281; neighbours 4 O at 1.88–1.96 Å
Ca ×4 at 0.0000 0.0000 0.0000; neighbours 6 O at 2.34–2.40 Å
Si ×4 at 0.9746 0.9754 0.2500; neighbours 4 O at 1.62–1.65 Å
Si ×4 at 0.4827 0.7500 0.5000; neighbours 4 O at 1.63 Å
O ×8 at 0.1661 0.5451 0.1555; neighbours 1 Si at 1.65 Å, 2 Li at 1.96–2.02 Å, 1 Ca at 2.37 Å, 1 Sr at 2.66 Å
O ×4 at 0.0796 0.3115 0.2500; neighbours 1 Si at 1.64 Å, 2 Li at 1.94 Å, 2 Sr at 2.49–2.72 Å
O ×8 at 0.7106 0.3352 0.0734; neighbours 1 Si at 1.64 Å, 2 Li at 1.96–2.02 Å, 1 Ca at 2.40 Å, 1 Sr at 2.78 Å
O ×8 at 0.6785 0.6505 0.0617; neighbours 1 Si at 1.63 Å, 2 Li at 1.90 Å, 1 Ca at 2.34 Å, 1 Sr at 2.99 Å
O ×4 at 0.2987 0.5001 0.7500; neighbours 1 Si at 1.62 Å, 2 Li at 1.88 Å, 2 Sr at 2.62–2.75 Å
Volume 171.2 Å³ per formula unit, formation energy -4690 kJ/mol

Na5GaTa3Si5PO24
Space group P1 (No. 1), 117 atoms in the conventional cell
Cell: a = 8.822 Å, b = 8.822 Å, c = 21.933 Å, α = 89.96 °, β = 89.81 °, γ = 60.16 °
Na: neighbours 6 to 8 O at 2.24–3.04 Å
Ta: neighbours 6 O at 1.88–2.08 Å
Ga: neighbours 5 to 6 O at 1.87–2.23 Å
Si: neighbours 4 O at 1.58–1.67 Å
P: neighbours 4 O at 1.50–1.57 Å
O: neighbours 0 to 1 Si at 1.58–1.67 Å, 0 to 1 Ga at 1.87–2.23 Å, 0 to 3 Na at 2.24–3.04 Å, 0 to 1 P at 1.50–1.57 Å, 0 to 1 Ta at 1.88–2.08 Å
Volume 493.6 Å³ per formula unit, formation energy -10793 kJ/mol

LiCu6OF11
Space group P1 (No. 1), 19 atoms in the conventional cell
Cell: a = 4.693 Å, b = 5.308 Å, c = 8.417 Å, α = 93.11 °, β = 90.89 °, γ = 90.25 °
Li ×1 at 0.4734 0.5092 0.5376; neighbours 4 F at 1.85–2.18 Å, 1 O at 1.95 Å
Cu ×1 at 0.9821 0.9948 0.0009; neighbours 6 F at 1.84–2.28 Å
Cu ×1 at 0.4297 0.5115 0.9597; neighbours 4 F at 1.91–2.18 Å, 1 O at 1.94 Å
Cu ×1 at 0.9853 0.6019 0.6929; neighbours 1 O at 1.87 Å, 4 F at 1.92–2.22 Å
Cu ×1 at 0.4866 0.1109 0.6916; neighbours 1 O at 1.87 Å, 4 F at 1.93–2.10 Å
Cu ×1 at 0.4872 0.8746 0.3184; neighbours 5 F at 1.90–2.13 Å
Cu ×1 at 0.9991 0.3652 0.3198; neighbours 5 F at 1.89–2.25 Å
O ×1 at 0.3158 0.4231 0.7409; neighbours 3 Cu at 1.87–1.94 Å, 1 Li at 1.95 Å
F ×1 at 0.7758 0.6876 0.9238; neighbours 3 Cu at 1.91–2.22 Å
F ×1 at 0.1734 0.9115 0.7628; neighbours 3 Cu at 1.92–2.23 Å
F ×1 at 0.6899 0.1763 0.9146; neighbours 3 Cu at 1.84–2.18 Å
F ×1 at 0.6719 0.8110 0.6009; neighbours 1 Li at 1.90 Å, 2 Cu at 1.94–2.02 Å
F ×1 at 0.7935 0.3216 0.5799; neighbours 1 Li at 1.85 Å, 2 Cu at 1.93–2.09 Å
F ×1 at 0.1977 0.6599 0.4119; neighbours 1 Li at 1.87 Å, 2 Cu at 1.94–1.97 Å
F ×1 at 0.3105 0.1740 0.4049; neighbours 2 Cu at 1.91–1.93 Å, 1 Li at 2.18 Å
F ×1 at 0.6793 0.5638 0.2694; neighbours 2 Cu at 1.89–1.91 Å
F ×1 at 0.2799 0.8079 0.0933; neighbours 3 Cu at 1.90–2.13 Å
F ×1 at 0.8027 0.0625 0.2502; neighbours 3 Cu at 1.90–2.28 Å
F ×1 at 0.1745 0.3076 0.0735; neighbours 3 Cu at 1.91–2.25 Å
Volume 209.4 Å³ per formula unit, formation energy -3329 kJ/mol

Zn2Cu9O13
Space group P-1 (No. 2), 24 atoms in the conventional cell
Cell: a = 3.022 Å, b = 5.004 Å, c = 16.112 Å, α = 97.96 °, β = 93.13 °, γ = 94.95 °
Zn ×2 at 0.5157 0.4867 0.2276; neighbours 4 O at 1.95–2.02 Å
Cu ×1 at 0.5000 0.0000 0.5000; neighbours 6 O at 1.98–2.14 Å
Cu ×2 at 0.6090 0.2808 0.0393; neighbours 5 O at 1.88–2.22 Å
Cu ×2 at 0.7739 0.5196 0.4207; neighbours 4 O at 1.84–1.87 Å
Cu ×2 at 0.0196 0.8854 0.1214; neighbours 6 O at 1.93–2.11 Å
Cu ×2 at 0.0548 0.0170 0.3328; neighbours 5 O at 2.00–2.09 Å
O ×1 at 0.0000 0.0000 0.0000; neighbours 6 Cu at 1.97–2.22 Å
O ×2 at 0.0505 0.7319 0.2250; neighbours 2 Cu at 1.93–2.09 Å, 2 Zn at 1.95 Å
O ×2 at 0.4465 0.6376 0.0727; neighbours 4 Cu at 1.91–2.09 Å
O ×2 at 0.5729 0.1542 0.1436; neighbours 3 Cu at 1.88–2.04 Å, 1 Zn at 2.02 Å
O ×2 at 0.5865 0.2775 0.3250; neighbours 3 Cu at 1.85–2.02 Å, 1 Zn at 2.02 Å
O ×2 at 0.5614 0.8198 0.3842; neighbours 4 Cu at 1.84–2.09 Å
O ×2 at 0.9946 0.2630 0.4797; neighbours 4 Cu at 1.85–2.14 Å
Volume 239.8 Å³ per formula unit, formation energy -1843 kJ/mol

Ba2LaBiO6
Space group Pn-3 (No. 201), 40 atoms in the conventional cell, origin choice 2
Cell: a = 8.762 Å
Ba ×2 at 0.2500 0.2500 0.2500; neighbours 12 O at 3.10 Å
Ba ×6 at 0.7500 0.7500 0.2500; neighbours 12 O at 2.76–3.44 Å
La ×4 at 0.0000 0.0000 0.0000; neighbours 6 O at 2.35 Å
Bi ×4 at 0.5000 0.5000 0.5000; neighbours 6 O at 2.09 Å
O ×24 at 0.9746 0.0291 0.2650; neighbours 1 Bi at 2.09 Å, 1 La at 2.35 Å, 4 Ba at 2.76–3.44 Å
Volume 168.2 Å³ per formula unit, formation energy -2534 kJ/mol

SrCrF5
Space group P1 (No. 1), 56 atoms in the conventional cell
Cell: a = 7.222 Å, b = 10.663 Å, c = 10.703 Å, α = 84.11 °, β = 71.91 °, γ = 71.46 °
Sr ×1 at 0.7447 0.2708 0.1671; neighbours 9 F at 2.44–2.73 Å
Sr ×1 at 0.2023 0.7279 0.8265; neighbours 9 F at 2.38–2.80 Å
Sr ×1 at 0.9192 0.8376 0.2732; neighbours 11 F at 2.43–3.20 Å
Sr ×1 at 0.0135 0.1780 0.7230; neighbours 9 F at 2.42–3.24 Å
Sr ×1 at 0.5605 0.6689 0.1783; neighbours 8 F at 2.38–2.68 Å
Sr ×1 at 0.3864 0.3180 0.8224; neighbours 10 F at 2.42–3.25 Å
Sr ×1 at 0.7330 0.8251 0.6788; neighbours 10 F at 2.43–3.18 Å
Sr ×1 at 0.2056 0.1709 0.3201; neighbours 10 F at 2.42–3.25 Å
Cr ×1 at 0.7526 0.9916 0.0077; neighbours 6 F at 1.86–1.95 Å
Cr ×1 at 0.7823 0.5163 0.8448; neighbours 6 F at 1.88–1.93 Å
Cr ×1 at 0.1605 0.4813 0.1481; neighbours 6 F at 1.89–1.92 Å
Cr ×1 at 0.6247 0.1543 0.5172; neighbours 6 F at 1.89–1.92 Å
Cr ×1 at 0.3054 0.8525 0.4840; neighbours 6 F at 1.89–1.93 Å
Cr ×1 at 0.2557 0.9997 0.0005; neighbours 6 F at 1.85–1.95 Å
Cr ×1 at 0.4644 0.5032 0.4978; neighbours 6 F at 1.88–1.90 Å
Cr ×1 at 0.9667 0.5027 0.4953; neighbours 6 F at 1.88–1.90 Å
F ×1 at 0.6863 0.3778 0.8152; neighbours 1 Cr at 1.91 Å, 2 Sr at 2.42–2.62 Å
F ×1 at 0.9027 0.6121 0.2008; neighbours 1 Cr at 1.89 Å, 2 Sr at 2.43–2.65 Å
F ×1 at 0.4814 0.2039 0.3888; neighbours 1 Cr at 1.90 Å, 2 Sr at 2.46–2.73 Å
F ×1 at 0.0866 0.8219 0.6229; neighbours 1 Cr at 1.89 Å, 2 Sr at 2.43–2.57 Å
F ×1 at 0.2075 0.4752 0.5409; neighbours 2 Cr at 1.88 Å
F ×1 at 0.7223 0.5315 0.4528; neighbours 2 Cr at 1.88 Å
F ×1 at 0.4704 0.0623 0.0136; neighbours 2 Cr at 1.92 Å, 1 Sr at 3.25 Å
F ×1 at 0.5251 0.6453 0.8827; neighbours 1 Cr at 1.88 Å, 2 Sr at 2.45–3.10 Å
F ×1 at 0.0428 0.3431 0.1548; neighbours 1 Cr at 1.91 Å, 2 Sr at 2.47–2.67 Å
F ×1 at 0.3824 0.1603 0.6565; neighbours 1 Cr at 1.90 Å, 2 Sr at 2.48–2.58 Å
F ×1 at 0.1537 0.9042 0.3622; neighbours 1 Cr at 1.89 Å, 2 Sr at 2.49–2.96 Å
F ×1 at 0.7423 0.4778 0.0262; neighbours 1 Cr at 1.89 Å, 2 Sr at 2.49–2.54 Å
F ×1 at 0.2022 0.5147 0.9654; neighbours 1 Cr at 1.90 Å, 2 Sr at 2.48–2.59 Å
F ×1 at 0.7103 0.9709 0.4839; neighbours 1 Cr at 1.89 Å, 2 Sr at 2.49–2.56 Å
F ×1 at 0.2238 0.0348 0.5235; neighbours 1 Cr at 1.89 Å, 2 Sr at 2.50–2.53 Å
F ×1 at 0.4120 0.3405 0.1131; neighbours 1 Cr at 1.91 Å, 3 Sr at 2.51–3.21 Å
F ×1 at 0.8958 0.6565 0.8408; neighbours 1 Cr at 1.91 Å, 2 Sr at 2.52–2.63 Å
F ×1 at 0.5440 0.8488 0.3418; neighbours 1 Cr at 1.90 Å, 2 Sr at 2.54–2.68 Å
F ×1 at 0.7503 0.1210 0.6553; neighbours 1 Cr at 1.91 Å, 3 Sr at 2.49–3.18 Å
F ×1 at 0.0409 0.9268 0.9976; neighbours 2 Cr at 1.95 Å, 2 Sr at 2.67–2.95 Å
F ×1 at 0.5478 0.4548 0.3183; neighbours 1 Cr at 1.90 Å, 2 Sr at 2.44–2.61 Å
F ×1 at 0.3837 0.5477 0.6777; neighbours 1 Cr at 1.89 Å, 2 Sr at 2.38–2.76 Å
F ×1 at 0.9423 0.6839 0.4561; neighbours 1 Cr at 1.90 Å, 2 Sr at 2.43–2.70 Å
F ×1 at 0.9919 0.3216 0.5343; neighbours 1 Cr at 1.90 Å, 2 Sr at 2.42–2.68 Å
F ×1 at 0.3329 0.8488 0.0976; neighbours 1 Cr at 1.85 Å, 2 Sr at 2.38–3.03 Å
F ×1 at 0.1710 0.1588 0.9099; neighbours 1 Cr at 1.89 Å, 2 Sr at 2.55–2.57 Å
F ×1 at 0.3978 0.9135 0.8383; neighbours 1 Cr at 1.88 Å, 2 Sr at 2.44–2.80 Å
F ×1 at 0.0821 0.0845 0.1580; neighbours 1 Cr at 1.87 Å, 3 Sr at 2.54–3.20 Å
F ×1 at 0.8028 0.5689 0.6646; neighbours 2 Cr at 1.89–1.93 Å, 1 Sr at 2.63 Å
F ×1 at 0.1372 0.4330 0.3286; neighbours 2 Cr at 1.89–1.92 Å, 1 Sr at 2.68 Å
F ×1 at 0.5628 0.3342 0.5668; neighbours 2 Cr at 1.88–1.92 Å, 1 Sr at 2.65 Å
F ×1 at 0.3635 0.6737 0.4291; neighbours 2 Cr at 1.90–1.93 Å, 1 Sr at 2.62 Å
F ×1 at 0.7821 0.1582 0.9489; neighbours 1 Cr at 1.88 Å, 2 Sr at 2.51–2.64 Å
F ×1 at 0.7544 0.8233 0.0752; neighbours 1 Cr at 1.86 Å, 2 Sr at 2.45–2.77 Å
F ×1 at 0.6929 0.0477 0.1814; neighbours 1 Cr at 1.89 Å, 3 Sr at 2.51–3.25 Å
F ×1 at 0.8411 0.9298 0.8362; neighbours 1 Cr at 1.86 Å, 3 Sr at 2.54–3.24 Å
F ×1 at 0.2564 0.6213 0.1689; neighbours 1 Cr at 1.89 Å, 2 Sr at 2.44–2.79 Å
F ×1 at 0.0453 0.3887 0.7944; neighbours 1 Cr at 1.90 Å, 2 Sr at 2.44–2.54 Å
F ×1 at 0.4514 0.7976 0.6107; neighbours 1 Cr at 1.90 Å, 2 Sr at 2.47–2.65 Å
F ×1 at 0.8495 0.1817 0.3816; neighbours 1 Cr at 1.89 Å, 2 Sr at 2.42–2.63 Å
Volume 92.8 Å³ per formula unit, formation energy -2387 kJ/mol